## Crystal structures of Ca2BiWO6 (computed, from a machine-learned potential, ±6 kJ/mol)

1) P1, 143.5 Å³ per formula unit, relative energy 0.0 kJ/mol; a = 5.433 Å, b = 5.966 Å, c = 8.863 Å, α = 89.5 °, β = 87.4 °, γ = 89.5 °
   Ca: 6 O at 2.27–2.69 Å
   Bi: 4 to 5 O at 2.12–2.74 Å
   W: 6 O at 1.81–2.12 Å
   O: 1 W at 1.81–2.12 Å, 2 Ca at 2.27–2.69 Å, 0 to 1 Bi at 2.12–2.74 Å

2) Fm-3m, 146.6 Å³ per formula unit, relative energy 349.3 kJ/mol; a = 8.371 Å
   Ca: 12 O at 2.96 Å
   Bi: 6 O at 2.24 Å
   W: 6 O at 1.94 Å
   O: 1 W at 1.94 Å, 1 Bi at 2.24 Å, 4 Ca at 2.96 Å

3) R3, 148.1 Å³ per formula unit, relative energy 12.3 kJ/mol; a = 5.757 Å, c = 15.481 Å
   Ca: 6 O at 2.30–2.39 Å
   Bi: 3 O at 2.28 Å
   W: 6 O at 1.83–2.06 Å
   O: 1 W at 1.83–2.06 Å, 2 Ca at 2.30–2.39 Å, 0 to 1 Bi at 2.28 Å

## Crystal structures of Bi2WO6 (±1.4 kcal/mol)

A) Aea2, 122.3 Å³ per formula unit, energy above the lowest 0.2 kcal/mol; a = 5.468 Å, b = 16.315 Å, c = 5.484 Å
   Bi: 6 O at 2.16–2.57 Å
   W: 6 O at 1.79–2.15 Å
   O: 0 to 2 W at 1.79–2.15 Å, 0 to 4 Bi at 2.16–2.57 Å

B) C2, 124.1 Å³ per formula unit, energy above the lowest 3.6 kcal/mol; a = 16.028 Å, b = 3.886 Å, c = 8.136 Å, β = 101.6 °
   Bi: 6 to 7 O at 2.15–2.83 Å
   W: 6 O at 1.77–2.15 Å
   O: 0 to 4 Bi at 2.15–2.83 Å, 0 to 2 W at 1.77–2.15 Å

C) Pc, 145.4 Å³ per formula unit, energy above the lowest 31.2 kcal/mol; a = 3.977 Å, b = 7.262 Å, c = 10.074 Å, β = 91.3 °
   Bi: 4 to 5 O at 2.04–2.91 Å
   W: 6 O at 1.78–2.19 Å
   O: 0 to 2 W at 1.78–2.19 Å, 0 to 2 Bi at 2.04–2.91 Å

D) Pca2_1, 120.9 Å³ per formula unit, energy above the lowest 0.0 kcal/mol; a = 5.433 Å, b = 16.330 Å, c = 5.449 Å
   Bi: 6 O at 2.16–2.58 Å
   W: 6 O at 1.79–2.16 Å
   O: 0 to 2 W at 1.79–2.16 Å, 0 to 4 Bi at 2.16–2.58 Å